Crystal structures (computed, machine-learned potential, ±1.2 kcal/mol per atom)

### ZnAu2C4N4
Space group P6_422 (No. 181), 66 atoms in the conventional cell
Cell: a = 8.318 Å, c = 21.148 Å
Zn ×6 at 0.5000 0.0000 0.3739; neighbours 4 N at 1.96 Å
Au ×12 at 0.6839 0.6832 0.5403; neighbours 2 C at 1.98 Å, 2 Au at 3.05–3.13 Å
C ×12 at 0.4011 0.1823 0.1960; neighbours 1 N at 1.16 Å, 1 Au at 1.98 Å
C ×12 at 0.1794 0.3958 0.3886; neighbours 1 N at 1.16 Å, 1 Au at 1.98 Å
N ×12 at 0.4444 0.2908 0.2363; neighbours 1 C at 1.16 Å, 1 Zn at 1.97 Å
N ×12 at 0.2882 0.4376 0.3486; neighbours 1 C at 1.16 Å, 1 Zn at 1.96 Å
Volume 211.2 Å³ per formula unit, formation energy 68 kcal/mol
Same arrangement of atoms: CoAu2C4N4

---

### Ni5P6TeO24
Space group P1 (No. 1), 36 atoms in the conventional cell
Cell: a = 8.282 Å, b = 8.285 Å, c = 8.405 Å, α = 60.81 °, β = 60.80 °, γ = 60.95 °
Ni ×1 at 0.0025 0.0060 0.0066; neighbours 6 O at 2.00–2.25 Å
Ni ×1 at 0.3606 0.3604 0.3606; neighbours 6 O at 1.97–2.08 Å
Ni ×1 at 0.5011 0.4992 0.4991; neighbours 6 O at 2.05–2.14 Å
Ni ×1 at 0.1449 0.1400 0.1407; neighbours 6 O at 1.84–2.07 Å
Ni ×1 at 0.6383 0.6430 0.6386; neighbours 6 O at 1.85–2.04 Å
Te ×1 at 0.8583 0.8565 0.8582; neighbours 6 O at 1.85–1.92 Å
P ×1 at 0.0383 0.4528 0.7437; neighbours 4 O at 1.49–1.60 Å
P ×1 at 0.4506 0.7490 0.0480; neighbours 4 O at 1.48–1.59 Å
P ×1 at 0.7491 0.0425 0.4532; neighbours 4 O at 1.49–1.59 Å
P ×1 at 0.2612 0.9558 0.5379; neighbours 4 O at 1.47–1.65 Å
P ×1 at 0.5351 0.2616 0.9560; neighbours 4 O at 1.47–1.66 Å
P ×1 at 0.9570 0.5283 0.2559; neighbours 4 O at 1.47–1.66 Å
O ×1 at 0.4921 0.6893 0.8890; neighbours 1 P at 1.48 Å, 1 Ni at 1.97 Å
O ×1 at 0.6864 0.8820 0.4928; neighbours 1 P at 1.49 Å, 1 Ni at 1.87 Å
O ×1 at 0.8797 0.5026 0.6740; neighbours 1 P at 1.49 Å, 1 Ni at 1.85 Å
O ×1 at 0.0514 0.2573 0.9066; neighbours 1 P at 1.52 Å, 2 Ni at 2.00–2.07 Å
O ×1 at 0.9799 0.6089 0.8381; neighbours 1 P at 1.60 Å, 1 Te at 1.85 Å
O ×1 at 0.2342 0.4619 0.5914; neighbours 1 P at 1.51 Å, 2 Ni at 2.08 Å
O ×1 at 0.2540 0.9201 0.0613; neighbours 1 P at 1.55 Å, 2 Ni at 1.89–2.06 Å
O ×1 at 0.4536 0.5955 0.2420; neighbours 1 P at 1.50 Å, 2 Ni at 2.05–2.07 Å
O ×1 at 0.1939 0.9859 0.3881; neighbours 1 P at 1.48 Å, 1 Ni at 1.96 Å
O ×1 at 0.5946 0.2385 0.4565; neighbours 1 P at 1.51 Å, 2 Ni at 2.06 Å
O ×1 at 0.0904 0.9222 0.7515; neighbours 1 P at 1.65 Å, 1 Te at 1.91 Å, 1 Ni at 2.25 Å
O ×1 at 0.3804 0.1957 0.9843; neighbours 1 P at 1.50 Å, 1 Ni at 1.88 Å
O ×1 at 0.6084 0.8389 0.9967; neighbours 1 P at 1.59 Å, 1 Te at 1.85 Å
O ×1 at 0.9176 0.0555 0.2589; neighbours 1 P at 1.54 Å, 2 Ni at 1.95–2.07 Å
O ×1 at 0.4194 0.7505 0.5629; neighbours 1 P at 1.55 Å, 2 Ni at 1.87–2.11 Å
O ×1 at 0.8333 0.9886 0.6139; neighbours 1 P at 1.59 Å, 1 Te at 1.86 Å
O ×1 at 0.5607 0.4174 0.7534; neighbours 1 P at 1.54 Å, 2 Ni at 1.91–2.14 Å
O ×1 at 0.7516 0.0889 0.9240; neighbours 1 P at 1.66 Å, 1 Te at 1.92 Å, 1 Ni at 2.20 Å
O ×1 at 0.7538 0.5545 0.4057; neighbours 1 P at 1.52 Å, 2 Ni at 2.04 Å
O ×1 at 0.9920 0.3755 0.1841; neighbours 1 P at 1.51 Å, 1 Ni at 1.84 Å
O ×1 at 0.9302 0.7454 0.0841; neighbours 1 P at 1.66 Å, 1 Te at 1.92 Å, 1 Ni at 2.22 Å
O ×1 at 0.1161 0.5155 0.2990; neighbours 1 P at 1.47 Å, 1 Ni at 1.97 Å
O ×1 at 0.3051 0.1127 0.5291; neighbours 1 P at 1.47 Å, 1 Ni at 1.97 Å
O ×1 at 0.5241 0.3015 0.1142; neighbours 1 P at 1.47 Å, 1 Ni at 1.99 Å
Volume 415.6 Å³ per formula unit, formation energy -1532 kcal/mol